## Crystal structures (calculated, from a machine-learned potential, ±0.05 eV/atom)

KW6O18
Space group P-31m (No. 162), 25 atoms in the conventional cell
Cell: a = 7.411 Å, c = 7.507 Å
K ×1; neighbours 12 O at 3.28 Å
W ×6; neighbours 6 O at 1.80–2.06 Å
O ×3; neighbours 2 W at 1.89 Å
O ×3; neighbours 2 W at 1.89 Å
O ×12; neighbours 2 W at 1.80–2.06 Å, 1 K at 3.28 Å
Volume 357.1 Å³ per formula unit, formation energy -2.231 eV/atom

---

Cd2BiAsO6
Space group Cmc2_1 (No. 36), 40 atoms in the conventional cell
Cell: a = 8.590 Å, b = 11.930 Å, c = 5.419 Å
Cd ×8; neighbours 6 O at 2.22–2.56 Å
Bi ×4; neighbours 4 O at 2.18–2.22 Å
As ×4; neighbours 4 O at 1.69 Å
O ×8; neighbours 2 Bi at 2.18–2.22 Å, 2 Cd at 2.22–2.27 Å
O ×8; neighbours 1 As at 1.69 Å, 2 Cd at 2.30–2.56 Å
O ×4; neighbours 1 As at 1.70 Å, 2 Cd at 2.47 Å
O ×4; neighbours 1 As at 1.69 Å, 2 Cd at 2.27 Å
Volume 138.8 Å³ per formula unit, formation energy -1.467 eV/atom

---

Cu7In3
Space group P-1 (No. 2), 40 atoms in the conventional cell
Cell: a = 6.660 Å, b = 9.037 Å, c = 9.984 Å, α = 73.28 °, β = 82.97 °, γ = 89.97 °
In ×2; neighbours 11 Cu at 2.60–3.00 Å, 2 In at 3.10–3.50 Å
In ×2; neighbours 11 Cu at 2.60–3.06 Å, 4 In at 3.16–3.46 Å
In ×2; neighbours 11 Cu at 2.57–2.97 Å, 3 In at 3.16–3.46 Å
In ×2; neighbours 11 Cu at 2.59–2.91 Å, 3 In at 3.18–3.50 Å
In ×2; neighbours 11 Cu at 2.59–2.97 Å, 2 In at 3.18–3.46 Å
In ×2; neighbours 11 Cu at 2.62–2.90 Å, 2 In at 3.36–3.40 Å
Cu ×1; neighbours 8 Cu at 2.49–2.64 Å, 4 In at 2.66–2.74 Å
Cu ×1; neighbours 8 Cu at 2.53–2.65 Å, 4 In at 2.64–2.72 Å
Cu ×2; neighbours 8 Cu at 2.46–2.87 Å, 5 In at 2.70–3.04 Å
Cu ×2; neighbours 6 Cu at 2.58–2.79 Å, 6 In at 2.70–2.97 Å
Cu ×2; neighbours 7 Cu at 2.54–2.68 Å, 5 In at 2.67–2.91 Å
Cu ×2; neighbours 8 Cu at 2.46–2.94 Å, 5 In at 2.68–3.06 Å
Cu ×2; neighbours 7 Cu at 2.53–3.04 Å, 5 In at 2.62–2.86 Å
Cu ×2; neighbours 9 Cu at 2.59–3.05 Å, 4 In at 2.60–2.90 Å
Cu ×2; neighbours 8 Cu at 2.53–2.68 Å, 4 In at 2.73–2.92 Å
Cu ×2; neighbours 6 Cu at 2.56–3.05 Å, 6 In at 2.67–2.91 Å
Cu ×2; neighbours 9 Cu at 2.60–3.04 Å, 4 In at 2.61–2.86 Å
Cu ×2; neighbours 8 Cu at 2.49–2.72 Å, 4 In at 2.75–2.86 Å
Cu ×2; neighbours 5 In at 2.57–2.77 Å, 6 Cu at 2.59–2.87 Å
Cu ×2; neighbours 6 Cu at 2.58–2.78 Å, 5 In at 2.59–2.72 Å
Cu ×2; neighbours 8 Cu at 2.53–2.67 Å, 4 In at 2.75–2.87 Å
Volume 142.7 Å³ per formula unit, formation energy -0.105 eV/atom

---

GeC
Space group Fm-3m (No. 225), 8 atoms in the conventional cell
Cell: a = 4.324 Å
Ge ×4; neighbours 6 C at 2.16 Å
C ×4; neighbours 6 Ge at 2.16 Å
Volume 20.2 Å³ per formula unit, formation energy 1.188 eV/atom
Same arrangement of atoms: PtO, HgSe, PdN, NpSe

---

Cs2NaPrF6
Space group Fm-3m (No. 225), 40 atoms in the conventional cell
Cell: a = 9.135 Å
Cs ×8; neighbours 12 F at 3.23 Å
Na ×4; neighbours 6 F at 2.30 Å
Pr ×4; neighbours 6 F at 2.27 Å
F ×24; neighbours 1 Pr at 2.27 Å, 1 Na at 2.30 Å, 4 Cs at 3.23 Å
Volume 190.6 Å³ per formula unit, formation energy -3.526 eV/atom
Same arrangement of atoms: Cs2HgAlBr6, K2BiAuF6, Sr2CoWO6, Cs2KBiBr6

---

Li10GeP2O12
Space group P1 (No. 1), 50 atoms in the conventional cell
Cell: a = 6.616 Å, b = 7.124 Å, c = 10.375 Å, α = 90.46 °, β = 90.53 °, γ = 90.24 °
Li ×1; neighbours 5 O at 2.00–2.32 Å
Li ×1; neighbours 4 O at 1.86–2.17 Å
Li ×1; neighbours 5 O at 2.01–2.18 Å
Li ×1; neighbours 5 O at 1.90–2.25 Å
Li ×1; neighbours 4 O at 1.91–1.95 Å
Li ×1; neighbours 5 O at 1.94–2.37 Å
Li ×1; neighbours 4 O at 1.81–2.11 Å
Li ×1; neighbours 5 O at 1.94–2.39 Å
Li ×1; neighbours 4 O at 1.83–2.11 Å
Li ×1; neighbours 5 O at 1.97–2.42 Å
Li ×1; neighbours 4 O at 1.89–2.10 Å
Li ×1; neighbours 4 O at 1.86–2.02 Å
Li ×1; neighbours 4 O at 1.86–2.24 Å
Li ×1; neighbours 4 O at 1.84–2.13 Å
Li ×1; neighbours 4 O at 1.85–2.18 Å
Li ×1; neighbours 4 O at 1.95–2.05 Å
Li ×1; neighbours 4 O at 1.88–2.12 Å
Li ×1; neighbours 4 O at 1.87–2.10 Å
Li ×1; neighbours 4 O at 1.88–2.34 Å
Li ×1; neighbours 4 O at 1.87–2.04 Å
Ge ×1; neighbours 4 O at 1.73–1.78 Å
Ge ×1; neighbours 4 O at 1.75–1.77 Å
P ×1; neighbours 4 O at 1.53 Å
P ×1; neighbours 4 O at 1.53–1.55 Å
P ×1; neighbours 4 O at 1.53–1.55 Å
P ×1; neighbours 4 O at 1.54 Å
O ×1; neighbours 1 P at 1.53 Å, 3 Li at 1.87–2.39 Å
O ×1; neighbours 1 P at 1.54 Å, 3 Li at 1.87–1.94 Å
O ×1; neighbours 1 P at 1.53 Å, 3 Li at 1.97–2.22 Å
O ×1; neighbours 1 P at 1.53 Å, 3 Li at 1.88–2.25 Å
O ×1; neighbours 1 P at 1.54 Å, 3 Li at 1.93 Å
O ×1; neighbours 1 P at 1.55 Å, 4 Li at 1.90–2.37 Å
O ×1; neighbours 1 P at 1.54 Å, 3 Li at 1.89–2.02 Å
O ×1; neighbours 1 P at 1.53 Å, 3 Li at 1.89–2.15 Å
O ×1; neighbours 1 Ge at 1.78 Å, 4 Li at 1.84–2.32 Å
O ×1; neighbours 1 Ge at 1.76 Å, 4 Li at 1.86–2.12 Å
O ×1; neighbours 1 P at 1.55 Å, 4 Li at 2.04–2.42 Å
O ×1; neighbours 1 P at 1.54 Å, 3 Li at 2.00–2.18 Å
O ×1; neighbours 1 P at 1.54 Å, 4 Li at 2.06–2.17 Å
O ×1; neighbours 1 P at 1.55 Å, 4 Li at 2.01–2.34 Å
O ×1; neighbours 1 Ge at 1.76 Å, 4 Li at 1.95–2.11 Å
O ×1; neighbours 1 Ge at 1.75 Å, 4 Li at 1.96–2.02 Å
O ×1; neighbours 1 P at 1.53 Å, 3 Li at 1.81–2.00 Å
O ×1; neighbours 1 P at 1.54 Å, 3 Li at 1.86–2.05 Å
O ×1; neighbours 1 Ge at 1.73 Å, 3 Li at 1.83–1.94 Å
O ×1; neighbours 1 Ge at 1.77 Å, 4 Li at 1.90–2.02 Å
O ×1; neighbours 1 Ge at 1.77 Å, 4 Li at 1.87–2.37 Å
O ×1; neighbours 1 Ge at 1.75 Å, 4 Li at 1.85–2.04 Å
O ×1; neighbours 1 P at 1.55 Å, 5 Li at 2.11–2.26 Å
O ×1; neighbours 1 P at 1.55 Å, 4 Li at 1.95–2.24 Å
Volume 244.5 Å³ per formula unit, formation energy -2.479 eV/atom

## Crystal structure (±3 kJ/mol per atom)

### NaPbFe2F9
Space group C2/c (No. 15), 52 atoms in the conventional cell
Cell: a = 7.198 Å, b = 12.410 Å, c = 7.578 Å, β = 92.55 °
Na ×4 at 0.7500 0.2500 0.0000; neighbours 8 F at 2.21–2.68 Å
Fe ×4 at 0.0000 0.0000 0.5000; neighbours 6 F at 1.90–1.93 Å
Fe ×4 at 0.7500 0.2500 0.5000; neighbours 6 F at 1.91–1.96 Å
Pb ×4 at 0.0000 0.4730 0.7500; neighbours 10 F at 2.51–2.92 Å
F ×8 at 0.9573 0.1504 0.5452; neighbours 2 Fe at 1.93–1.96 Å, 1 Na at 2.48 Å
F ×4 at 0.0000 0.9732 0.7500; neighbours 2 Fe at 1.92 Å
F ×8 at 0.7906 0.3109 0.7306; neighbours 1 Fe at 1.91 Å, 1 Na at 2.21 Å, 1 Pb at 2.51 Å
F ×8 at 0.0693 0.6494 0.5749; neighbours 1 Fe at 1.91 Å, 2 Pb at 2.62–2.92 Å, 1 Na at 2.65 Å
F ×8 at 0.7579 0.4659 0.0180; neighbours 1 Fe at 1.90 Å, 2 Pb at 2.54–2.74 Å, 1 Na at 2.68 Å
Volume 169.1 Å³ per formula unit, formation energy -3282 kJ/mol